Crystal structures (calculated, ±5 kJ/mol per atom)

AgGa
Space group Pm-3m (No. 221), 2 atoms in the conventional cell
Cell: a = 3.238 Å
Ga ×1 at 0.5000 0.5000 0.5000
Ag ×1 at 0.0000 0.0000 0.0000
Volume 34.0 Å³ per formula unit, formation energy 14 kJ/mol

---

Ag3Ga
Space group Pm-3m (No. 221), 4 atoms in the conventional cell
Cell: a = 4.036 Å
Ga ×1 at 0.0000 0.0000 0.0000
Ag ×3 at 0.5000 0.0000 0.5000
Volume 65.8 Å³ per formula unit, formation energy -8 kJ/mol

---

AgGa3
Space group I4/mmm (No. 139), 8 atoms in the conventional cell
Cell: a = 4.126 Å, c = 8.177 Å
Ga ×4 at 0.0000 0.5000 0.2500
Ga ×2 at 0.0000 0.0000 0.5000
Ag ×2 at 0.0000 0.0000 0.0000
Volume 69.6 Å³ per formula unit, formation energy 22 kJ/mol

---

Ag3Ga
Space group P6_3/mmc (No. 194), 8 atoms in the conventional cell
Cell: a = 5.722 Å, c = 4.631 Å
Ga ×2 at 0.6667 0.3333 0.2500
Ag ×6 at 0.3357 0.1678 0.7500
Volume 65.6 Å³ per formula unit, formation energy -10 kJ/mol